## Polymorphs of Na3DyTi2Nb2O12 (calculated, ±7 meV/atom)

A) P1, 226.2 Å³ per formula unit, energy above the lowest 5 meV/atom; a = 5.375 Å, b = 5.491 Å, c = 7.664 Å, α = 90.0 °, β = 90.1 °, γ = 90.1 °
   Na: 9 to 10 O at 2.28–3.04 Å
   Dy: 9 O at 2.29–3.18 Å
   Ti: 6 O at 1.81–2.15 Å
   Nb: 6 O at 1.84–2.16 Å
   O: 1 Ti at 1.81–2.15 Å, 1 Nb at 1.84–2.16 Å, 1 to 4 Na at 2.28–3.04 Å, 0 to 2 Dy at 2.29–3.18 Å

B) Pmc2_1, 226.3 Å³ per formula unit, energy above the lowest 0 meV/atom; a = 15.340 Å, b = 5.377 Å, c = 5.487 Å
   Na: 9 to 10 O at 2.32–3.05 Å
   Dy: 9 O at 2.31–3.16 Å
   Ti: 6 O at 1.84–2.17 Å
   Nb: 6 O at 1.87–2.08 Å
   O: 0 to 2 Ti at 1.84–2.17 Å, 0 to 3 Dy at 2.31–3.16 Å, 0 to 2 Nb at 1.87–2.08 Å, 0 to 4 Na at 2.32–3.05 Å

---

## Crystal structure (±0.03 eV/atom)

### Na3DyTi2Nb2O12
Space group Pmc2_1 (No. 26), 40 atoms in the conventional cell
Cell: a = 15.340 Å, b = 5.377 Å, c = 5.487 Å
Na ×4 at 0.7480 0.7507 0.9717; neighbours 10 O at 2.35–3.05 Å
Na ×2 at 0.0000 0.2406 0.5080; neighbours 9 O at 2.32–2.91 Å
Dy ×2 at 0.5000 0.2621 0.5577; neighbours 9 O at 2.31–3.16 Å
Ti ×4 at 0.3725 0.7623 0.5202; neighbours 6 O at 1.84–2.17 Å
Nb ×4 at 0.8730 0.7435 0.4808; neighbours 6 O at 1.87–2.08 Å
O ×2 at 0.5000 0.8417 0.4674; neighbours 2 Ti at 2.02 Å, 3 Dy at 2.31–3.16 Å
O ×2 at 0.0000 0.8090 0.4960; neighbours 2 Nb at 1.98 Å, 3 Na at 2.32–2.82 Å
O ×4 at 0.8570 0.9511 0.2105; neighbours 2 Nb at 1.87–2.08 Å, 3 Na at 2.38–2.72 Å
O ×4 at 0.6353 0.9448 0.1912; neighbours 2 Ti at 1.84–2.06 Å, 2 Na at 2.35–2.84 Å, 1 Dy at 2.47 Å
O ×4 at 0.2537 0.3154 0.0232; neighbours 1 Ti at 1.87 Å, 1 Nb at 1.98 Å, 4 Na at 2.36–3.05 Å
O ×4 at 0.4056 0.4561 0.2809; neighbours 2 Ti at 1.92–2.17 Å, 2 Dy at 2.34–2.43 Å, 1 Na at 2.81 Å
O ×4 at 0.1115 0.4463 0.3073; neighbours 2 Nb at 1.88–2.08 Å, 3 Na at 2.32–2.91 Å
Volume 226.3 Å³ per formula unit, formation energy -3.029 eV/atom

---

DyNbO4
Space group I4_1/a (No. 88), 24 atoms in the conventional cell, origin choice 2
Cell: a = 5.714 Å, c = 7.830 Å
Dy ×4 at 0.0000 0.2500 0.6250; neighbours 8 O at 2.32–2.43 Å
Nb ×4 at 0.5000 0.7500 0.6250; neighbours 8 O at 2.09–2.13 Å
O ×16 at 0.8416 0.6223 0.6472; neighbours 2 Nb at 2.09–2.13 Å, 2 Dy at 2.32–2.43 Å
Volume 63.9 Å³ per formula unit, formation energy -3.092 eV/atom

---

## Polymorphs of DyNbO4 (±0.9 kcal/mol)

a) I4_1/amd, 87.2 Å³ per formula unit, relative energy 18.8 kcal/mol
   Dy: 8 O at 2.28–2.52 Å
   Nb: 4 O at 1.84 Å
   O: 1 Nb at 1.84 Å, 2 Dy at 2.28–2.52 Å
b) P2/c, 72.8 Å³ per formula unit, relative energy 0.0 kcal/mol
   Dy: 8 O at 2.30–2.46 Å
   Nb: 6 O at 1.85–2.24 Å
   O: 1 Nb at 1.85 Å, 2 Dy at 2.30–2.36 Å
   O: 2 Nb at 1.97–2.24 Å, 2 Dy at 2.32–2.46 Å
c) I4_1/a, 63.9 Å³ per formula unit, relative energy 49.3 kcal/mol
   Dy: 8 O at 2.32–2.43 Å
   Nb: 8 O at 2.09–2.13 Å
   O: 2 Nb at 2.09–2.13 Å, 2 Dy at 2.32–2.43 Å
d) I4_1/a, 73.5 Å³ per formula unit, relative energy 1.4 kcal/mol
   Dy: 8 O at 2.34–2.36 Å
   Nb: 8 O at 1.87–2.74 Å
   O: 2 Nb at 1.87–2.74 Å, 2 Dy at 2.34–2.36 Å

---

## Polymorphs of Sr2DyNbO6 (±7 meV/atom)

1) Fm-3m, 144.1 Å³ per formula unit, relative energy 50 meV/atom; a = 8.322 Å
   Sr (0.250, 0.250, 0.750): 12 O at 2.94 Å
   Dy (0.000, 0.500, 0.000): 6 O at 2.19 Å
   Nb (0.000, 0.000, 0.000): 6 O at 1.97 Å
   O (0.763, 0.000, 0.000): 1 Nb at 1.97 Å, 1 Dy at 2.19 Å, 4 Sr at 2.94 Å
2) Pn-3, 141.1 Å³ per formula unit, relative energy 0 meV/atom; a = 8.264 Å; origin choice 2
   Sr (0.250, 0.250, 0.250): 12 O at 2.92 Å
   Sr (0.750, 0.750, 0.250): 12 O at 2.52–3.33 Å
   Dy (0.500, 0.500, 0.500): 6 O at 2.23 Å
   Nb (0.000, 0.000, 0.000): 6 O at 1.99 Å
   O (0.968, 0.038, 0.235): 1 Nb at 1.99 Å, 1 Dy at 2.23 Å, 4 Sr at 2.52–3.33 Å

---

## Polymorphs of NdDy3

A) P6_3/mmc, 125.5 Å³ per formula unit, energy above the lowest 0 meV/atom
   Nd: 12 Dy at 3.52–3.57 Å, 6 Nd at 5.01 Å
   Dy: 8 Dy at 3.51–3.59 Å, 4 Nd at 3.52–3.57 Å

B) Pm-3m, 124.1 Å³ per formula unit, energy above the lowest 16 meV/atom
   Nd: 12 Dy at 3.53 Å, 6 Nd at 4.99 Å
   Dy: 8 Dy at 3.53 Å, 4 Nd at 3.53 Å

C) I4/mmm, 123.9 Å³ per formula unit, energy above the lowest 16 meV/atom
   Nd: 12 Dy at 3.52 Å, 4 Nd at 4.99 Å
   Dy: 4 Nd at 3.52 Å, 8 Dy at 3.52 Å
   Dy: 8 Dy at 3.52 Å, 4 Nd at 3.53 Å

---

## Crystal structures (±0.05 eV/atom)

NdDyC4
Space group C2/m (No. 12), 12 atoms in the conventional cell
Cell: a = 7.319 Å, b = 3.713 Å, c = 7.263 Å, β = 118.60 °
Nd ×2; neighbours 10 C at 2.54–2.75 Å, 6 Nd at 3.71–4.10 Å, 6 Dy at 3.72–4.08 Å
Dy ×2; neighbours 10 C at 2.44–2.69 Å, 6 Dy at 3.71–4.10 Å, 6 Nd at 3.72–4.08 Å
C ×4; neighbours 1 C at 1.29 Å, 3 Nd at 2.54–2.74 Å, 2 Dy at 2.65 Å
C ×4; neighbours 1 C at 1.29 Å, 3 Dy at 2.44–2.69 Å, 2 Nd at 2.75 Å
Volume 86.7 Å³ per formula unit, formation energy -0.333 eV/atom

Li4CrW2TeO12
Space group P1 (No. 1), 40 atoms in the conventional cell
Cell: a = 5.078 Å, b = 7.387 Å, c = 10.797 Å, α = 85.61 °, β = 89.81 °, γ = 89.57 °
Li ×1; neighbours 5 O at 1.87–2.31 Å
Li ×1; neighbours 6 O at 1.99–2.35 Å
Li ×1; neighbours 6 O at 1.93–2.46 Å
Li ×1; neighbours 5 O at 1.92–2.19 Å
Li ×1; neighbours 5 O at 1.88–2.23 Å
Li ×1; neighbours 6 O at 1.98–2.30 Å
Li ×1; neighbours 5 O at 1.96–2.42 Å
Li ×1; neighbours 4 O at 1.96–2.38 Å
Cr ×1; neighbours 6 O at 1.95–2.04 Å
Cr ×1; neighbours 6 O at 1.97–2.02 Å
Te ×1; neighbours 5 O at 1.86–2.39 Å
Te ×1; neighbours 6 O at 1.89–1.95 Å
W ×1; neighbours 6 O at 1.78–2.06 Å
W ×1; neighbours 6 O at 1.77–2.09 Å
W ×1; neighbours 6 O at 1.74–2.17 Å
W ×1; neighbours 6 O at 1.86–2.03 Å
O ×1; neighbours 1 Te at 1.91 Å, 2 Li at 1.97–2.31 Å, 1 W at 2.06 Å
O ×1; neighbours 1 Te at 1.89 Å, 2 Li at 1.98–2.24 Å, 1 W at 2.17 Å
O ×1; neighbours 1 W at 1.86 Å, 1 Li at 1.94 Å, 1 Cr at 2.02 Å
O ×1; neighbours 1 W at 1.86 Å, 2 Li at 1.99–2.30 Å, 1 Cr at 2.04 Å
O ×1; neighbours 1 W at 1.86 Å, 2 Li at 1.96–2.25 Å, 1 Cr at 1.97 Å
O ×1; neighbours 1 W at 1.90 Å, 1 Cr at 1.95 Å, 2 Li at 1.96–2.19 Å
O ×1; neighbours 1 Te at 1.90 Å, 1 Li at 2.02 Å, 1 W at 2.04 Å
O ×1; neighbours 1 W at 1.94 Å, 1 Te at 1.97 Å, 1 Li at 1.99 Å
O ×1; neighbours 1 W at 1.87 Å, 1 Cr at 1.97 Å, 2 Li at 1.98–2.37 Å
O ×1; neighbours 1 W at 1.91 Å, 2 Li at 1.93–2.18 Å, 1 Cr at 2.01 Å
O ×1; neighbours 1 Te at 1.90 Å, 2 Li at 1.99–2.46 Å, 1 W at 2.03 Å
O ×1; neighbours 1 Te at 1.86 Å, 1 Li at 1.88 Å, 1 W at 2.09 Å
O ×1; neighbours 1 Te at 1.95 Å, 1 W at 1.96 Å, 1 Li at 1.99 Å
O ×1; neighbours 1 W at 1.77 Å, 1 Li at 1.87 Å, 1 Te at 2.39 Å
O ×1; neighbours 1 W at 1.89 Å, 3 Li at 2.00–2.41 Å, 1 Cr at 2.01 Å
O ×1; neighbours 1 W at 1.92 Å, 3 Li at 1.92–2.38 Å, 1 Cr at 1.98 Å
O ×1; neighbours 1 Te at 1.91 Å, 2 Li at 2.01–2.35 Å, 1 W at 2.05 Å
O ×1; neighbours 1 W at 1.78 Å, 1 Li at 1.98 Å, 1 Te at 2.36 Å
O ×1; neighbours 1 W at 1.90 Å, 3 Li at 1.92–2.42 Å, 1 Cr at 1.97 Å
O ×1; neighbours 2 Li at 1.93–2.05 Å, 1 W at 1.95 Å, 1 Cr at 2.00 Å
O ×1; neighbours 1 W at 1.89 Å, 1 Cr at 2.00 Å, 2 Li at 2.02–2.25 Å
O ×1; neighbours 1 W at 1.90 Å, 1 Cr at 2.00 Å, 2 Li at 2.02–2.22 Å
O ×1; neighbours 1 W at 1.74 Å, 1 Li at 1.97 Å
O ×1; neighbours 1 W at 1.92 Å, 1 Te at 1.94 Å, 1 Li at 2.04 Å
Volume 201.9 Å³ per formula unit, formation energy -2.106 eV/atom

LiTmO2
Space group R-3m (No. 166), 12 atoms in the conventional cell
Cell: a = 3.299 Å, c = 14.932 Å
Li ×3; neighbours 6 O at 2.31 Å
Tm ×3; neighbours 6 O at 2.24 Å
O ×6; neighbours 3 Tm at 2.24 Å, 3 Li at 2.31 Å
Volume 46.9 Å³ per formula unit, formation energy -3.178 eV/atom

ReN
Space group P4/mmm (No. 123), 2 atoms in the conventional cell
Cell: a = 2.853 Å, c = 2.792 Å
Re ×1; neighbours 4 N at 2.02 Å, 2 Re at 2.79 Å
N ×1; neighbours 4 Re at 2.02 Å
Volume 22.7 Å³ per formula unit, formation energy 0.622 eV/atom

BaTa4O14
Space group Cm (No. 8), 38 atoms in the conventional cell
Cell: a = 12.695 Å, b = 7.396 Å, c = 7.476 Å, β = 122.44 °
Ba ×2; neighbours 8 O at 2.64–3.12 Å
Ta ×2; neighbours 6 O at 1.86–2.08 Å
Ta ×4; neighbours 6 O at 1.90–2.19 Å
Ta ×2; neighbours 6 O at 1.91–2.11 Å
O ×4; neighbours 2 Ta at 1.97 Å, 1 Ba at 2.70 Å
O ×4; neighbours 2 Ta at 1.90–1.94 Å
O ×2; neighbours 2 Ta at 1.96 Å, 1 Ba at 2.64 Å
O ×2; neighbours 2 Ta at 1.91–1.98 Å
O ×4; neighbours 2 Ta at 1.94–1.96 Å, 1 Ba at 2.77 Å
O ×4; neighbours 2 Ta at 2.08–2.19 Å
O ×2; neighbours 2 Ta at 1.96 Å, 1 Ba at 2.78 Å
O ×2; neighbours 2 Ta at 1.86–2.11 Å
O ×2; neighbours 1 Ba at 3.12 Å
O ×2; neighbours 1 Ba at 2.92 Å
Volume 296.2 Å³ per formula unit, formation energy -2.229 eV/atom

TbErTi2Fe22
Space group Cm (No. 8), 52 atoms in the conventional cell
Cell: a = 11.999 Å, b = 4.763 Å, c = 11.998 Å, β = 90.11 °
Tb ×2; neighbours 19 Fe at 2.96–3.27 Å, 1 Ti at 3.17 Å, 2 Tb at 4.76 Å
Er ×2; neighbours 19 Fe at 2.95–3.27 Å, 1 Ti at 3.17 Å
Ti ×2; neighbours 13 Fe at 2.36–2.90 Å, 1 Tb at 3.17 Å
Ti ×2; neighbours 13 Fe at 2.36–2.90 Å, 1 Er at 3.17 Å
Fe ×2; neighbours 9 Fe at 2.44–2.73 Å, 1 Ti at 2.68 Å, 2 Er at 2.99 Å
Fe ×2; neighbours 9 Fe at 2.44–2.71 Å, 1 Ti at 2.67 Å, 2 Tb at 3.00 Å
Fe ×2; neighbours 9 Fe at 2.44–2.71 Å, 1 Ti at 2.67 Å, 2 Tb at 3.00 Å
Fe ×2; neighbours 9 Fe at 2.44–2.73 Å, 1 Ti at 2.68 Å, 2 Er at 2.99 Å
Fe ×2; neighbours 8 Fe at 2.45–2.65 Å, 2 Ti at 2.67 Å, 2 Tb at 3.09 Å
Fe ×2; neighbours 8 Fe at 2.44–2.64 Å, 2 Ti at 2.67 Å, 2 Er at 3.08 Å
Fe ×2; neighbours 10 Fe at 2.43–2.66 Å, 2 Er at 3.04 Å
Fe ×2; neighbours 10 Fe at 2.43–2.68 Å, 2 Tb at 3.05 Å
Fe ×4; neighbours 9 Fe at 2.37–2.60 Å, 1 Ti at 2.64 Å, 1 Er at 3.18 Å, 1 Tb at 3.27 Å
Fe ×4; neighbours 9 Fe at 2.37–2.61 Å, 1 Ti at 2.64 Å, 1 Tb at 3.20 Å, 1 Er at 3.26 Å
Fe ×4; neighbours 9 Fe at 2.37–2.60 Å, 1 Ti at 2.64 Å, 2 Er at 3.19–3.27 Å
Fe ×4; neighbours 9 Fe at 2.37–2.61 Å, 1 Ti at 2.65 Å, 2 Tb at 3.19–3.26 Å
Fe ×2; neighbours 11 Fe at 2.45–2.95 Å, 2 Ti at 2.90 Å, 1 Tb at 3.02 Å
Fe ×2; neighbours 11 Fe at 2.44–2.95 Å, 2 Ti at 2.90 Å, 1 Er at 3.01 Å
Fe ×2; neighbours 11 Fe at 2.45–2.95 Å, 2 Ti at 2.90 Å, 1 Er at 3.01 Å
Fe ×2; neighbours 11 Fe at 2.44–2.95 Å, 2 Ti at 2.90 Å, 1 Tb at 3.02 Å
Fe ×2; neighbours 1 Ti at 2.36 Å, 12 Fe at 2.57–2.95 Å, 1 Er at 2.95 Å
Fe ×2; neighbours 1 Ti at 2.36 Å, 12 Fe at 2.57–2.95 Å, 1 Tb at 2.96 Å
Volume 342.9 Å³ per formula unit, formation energy -0.041 eV/atom

KSmTiO4
Space group Pbcm (No. 57), 28 atoms in the conventional cell
Cell: a = 13.002 Å, b = 5.436 Å, c = 5.368 Å
K ×4; neighbours 9 O at 2.68–3.22 Å
Sm ×4; neighbours 9 O at 2.23–3.16 Å
Ti ×4; neighbours 6 O at 1.74–2.43 Å
O ×4; neighbours 5 Sm at 2.23–3.16 Å, 1 Ti at 2.43 Å
O ×4; neighbours 1 Ti at 1.74 Å, 5 K at 2.68–2.78 Å
O ×4; neighbours 2 Ti at 1.95 Å, 2 Sm at 2.46 Å, 2 K at 2.93 Å
O ×4; neighbours 2 Ti at 1.96 Å, 2 Sm at 2.42 Å, 2 K at 3.22 Å
Volume 94.8 Å³ per formula unit, formation energy -3.270 eV/atom

CaAu2In
Space group Fm-3m (No. 225), 16 atoms in the conventional cell
Cell: a = 6.895 Å
Ca ×4; neighbours 8 Au at 2.99 Å, 6 In at 3.45 Å
In ×4; neighbours 8 Au at 2.99 Å, 6 Ca at 3.45 Å
Au ×8; neighbours 4 Ca at 2.99 Å, 4 In at 2.99 Å
Volume 82.0 Å³ per formula unit, formation energy -0.531 eV/atom

---

## Polymorphs of Dy2Ni7 (±1.4 kcal/mol)

A) P6_3/mmc, 125.4 Å³ per formula unit, relative energy 0.1 kcal/mol
   Dy: 12 Ni at 2.80–3.10 Å, 4 Dy at 3.17–3.47 Å
   Dy: 18 Ni at 2.84–3.25 Å, 2 Dy at 3.47–3.64 Å
   Ni: 6 Ni at 2.49 Å, 6 Dy at 2.92 Å
   Ni: 8 Ni at 2.44–2.46 Å, 4 Dy at 3.06 Å
   Ni: 7 Ni at 2.42–2.49 Å, 5 Dy at 2.80–3.25 Å
   Ni: 9 Ni at 2.43–2.84 Å, 3 Dy at 2.84 Å
   Ni: 9 Ni at 2.42–2.84 Å, 3 Dy at 2.84 Å
B) R-3m, 125.4 Å³ per formula unit, relative energy 0.0 kcal/mol
   Dy: 18 Ni at 2.84–3.25 Å, 2 Dy at 3.47–3.62 Å
   Dy: 12 Ni at 2.80–3.12 Å, 4 Dy at 3.18–3.47 Å
   Ni: 8 Ni at 2.43–2.46 Å, 4 Dy at 3.05 Å
   Ni: 9 Ni at 2.43–2.83 Å, 3 Dy at 2.84 Å
   Ni: 9 Ni at 2.42–2.83 Å, 3 Dy at 2.84 Å
   Ni: 7 Ni at 2.42–2.50 Å, 5 Dy at 2.80–3.25 Å
   Ni: 6 Ni at 2.50 Å, 6 Dy at 2.92 Å

---

## Crystal structure (±0.05 eV per atom)

### MgDy2Ni2
Space group P4/mbm (No. 127), 10 atoms in the conventional cell
Cell: a = 7.381 Å, c = 3.649 Å
Dy ×4 at 0.6706 0.1706 0.5000
Mg ×2 at 0.0000 0.0000 0.0000
Ni ×4 at 0.1230 0.6230 0.0000
Volume 99.4 Å³ per formula unit, formation energy -1.80 eV per formula unit

---

## Crystal structure (±0.05 eV/atom)

DyNiSi
Space group Pnma (No. 62), 12 atoms in the conventional cell
Cell: a = 6.842 Å, b = 4.161 Å, c = 7.084 Å
Dy ×4 at 0.4913 0.2500 0.2029
Si ×4 at 0.8062 0.2500 0.9105
Ni ×4 at 0.6871 0.2500 0.5811
Volume 50.4 Å³ per formula unit, formation energy -0.843 eV/atom